## Crystal structure (calculated, from a machine-learned potential, ±0.07 eV per atom)

Tm3Th
Space group P6_3/mmc (No. 194), 8 atoms in the conventional cell
Cell: a = 7.066 Å, c = 5.647 Å
Tm ×6 at 0.3326 0.1663 0.7500; neighbours 8 Tm at 3.48–3.54 Å, 4 Th at 3.49–3.53 Å
Th ×2 at 0.6667 0.3333 0.2500; neighbours 12 Tm at 3.49–3.53 Å, 6 Th at 4.96 Å
Volume 122.1 Å³ per formula unit, formation energy 0.02 eV per formula unit